Crystal structure (calculated, from a machine-learned potential, ±0.05 eV per atom)

### HfNi3
Space group P6_3/mmc (No. 194), 8 atoms in the conventional cell
Cell: a = 5.258 Å, c = 4.257 Å
Hf ×2 at 0.3333 0.6667 0.7500; neighbours 12 Ni at 2.63–2.67 Å, 8 Hf at 3.71–4.26 Å
Ni ×6 at 0.1568 0.3136 0.2500; neighbours 8 Ni at 2.47–2.78 Å, 4 Hf at 2.63–2.67 Å
Volume 51.0 Å³ per formula unit, formation energy -2.09 eV per formula unit
Same arrangement of atoms: GdMn3